Crystal structure (calculated, from a machine-learned potential, ±0.05 eV/atom)

### LiAlC4H12
Space group P2_1/c (No. 14), 72 atoms in the conventional cell
Cell: a = 6.275 Å, b = 11.401 Å, c = 10.672 Å, β = 118.02 °
Li ×4 at 0.3244 0.9494 0.7308; neighbours 4 C at 2.24–2.32 Å, 1 Al at 2.65 Å
Al ×4 at 0.6928 0.8228 0.7510; neighbours 4 C at 2.00–2.03 Å, 1 Li at 2.65 Å
H ×4 at 0.5423 0.8950 0.9435; neighbours 1 C at 1.10 Å
H ×4 at 0.8531 0.6198 0.8700; neighbours 1 C at 1.10 Å
H ×4 at 0.1471 0.8391 0.8253; neighbours 1 C at 1.10 Å
H ×4 at 0.2305 0.8111 0.5457; neighbours 1 C at 1.10 Å
H ×4 at 0.8453 0.8641 0.0091; neighbours 1 C at 1.10 Å
H ×4 at 0.6805 0.6093 0.6808; neighbours 1 C at 1.10 Å
H ×4 at 0.9904 0.9716 0.7412; neighbours 1 C at 1.10 Å
H ×4 at 0.3387 0.9518 0.5332; neighbours 1 C at 1.10 Å
H ×4 at 0.7366 0.9993 0.9280; neighbours 1 C at 1.10 Å
H ×4 at 0.5298 0.6236 0.7871; neighbours 1 C at 1.10 Å
H ×4 at 0.9730 0.8458 0.6360; neighbours 1 C at 1.10 Å
H ×4 at 0.4453 0.8278 0.4878; neighbours 1 C at 1.10 Å
C ×4 at 0.6927 0.9057 0.9188; neighbours 3 H at 1.10 Å, 1 Al at 2.03 Å, 1 Li at 2.29 Å
C ×4 at 0.6891 0.6490 0.7766; neighbours 3 H at 1.10 Å, 1 Al at 2.00 Å, 1 Li at 2.28 Å
C ×4 at 0.9847 0.8756 0.7366; neighbours 3 H at 1.10 Å, 1 Al at 2.00 Å, 1 Li at 2.32 Å
C ×4 at 0.3934 0.8607 0.5662; neighbours 3 H at 1.10 Å, 1 Al at 2.03 Å, 1 Li at 2.24 Å
Volume 168.5 Å³ per formula unit, formation energy -0.227 eV/atom

---

Crystal structures (±5 kJ/mol per atom)

BaGa2O6
Space group Pbca (No. 61), 72 atoms in the conventional cell
Cell: a = 7.448 Å, b = 11.766 Å, c = 12.791 Å
Ba ×8; neighbours 10 O at 2.67–3.14 Å
Ga ×8; neighbours 4 O at 1.82–1.87 Å
Ga ×8; neighbours 4 O at 1.82–1.89 Å
O ×8; neighbours 2 Ga at 1.82 Å, 1 Ba at 3.14 Å
O ×8; neighbours 2 Ga at 1.82 Å, 1 Ba at 2.71 Å
O ×8; neighbours 1 Ga at 1.87 Å, 2 Ba at 2.79–3.09 Å
O ×8; neighbours 1 O at 1.51 Å, 1 Ga at 1.86 Å, 2 Ba at 2.72–3.02 Å
O ×8; neighbours 1 Ga at 1.85 Å, 2 Ba at 2.67–2.78 Å
O ×8; neighbours 1 O at 1.51 Å, 1 Ga at 1.89 Å, 2 Ba at 2.74–3.00 Å
Volume 140.1 Å³ per formula unit, formation energy -1393 kJ/mol

---

Cu2V2O7
Space group C2/c (No. 15), 44 atoms in the conventional cell
Cell: a = 7.723 Å, b = 7.976 Å, c = 10.119 Å, β = 110.30 °
V ×8; neighbours 4 O at 1.65–1.78 Å
Cu ×8; neighbours 5 O at 1.92–2.26 Å
O ×4; neighbours 2 V at 1.78 Å
O ×8; neighbours 1 V at 1.65 Å, 1 Cu at 1.92 Å
O ×8; neighbours 1 V at 1.69 Å, 2 Cu at 1.95–2.26 Å
O ×8; neighbours 1 V at 1.75 Å, 2 Cu at 1.95 Å
Volume 146.1 Å³ per formula unit, formation energy -1908 kJ/mol

---

La6FeSi2S14
Space group P3 (No. 143), 23 atoms in the conventional cell
Cell: a = 10.286 Å, c = 5.711 Å
La ×3; neighbours 8 S at 2.84–3.14 Å
La ×3; neighbours 8 S at 2.85–3.08 Å
Fe ×1; neighbours 6 S at 2.58 Å
Si ×1; neighbours 4 S at 2.09–2.13 Å
Si ×1; neighbours 4 S at 2.09–2.13 Å
S ×1; neighbours 1 Si at 2.09 Å, 3 La at 3.08 Å
S ×1; neighbours 1 Si at 2.09 Å, 3 La at 3.08 Å
S ×3; neighbours 1 Fe at 2.58 Å, 4 La at 2.85–3.14 Å
S ×3; neighbours 1 Fe at 2.58 Å, 4 La at 2.84–3.05 Å
S ×3; neighbours 1 Si at 2.13 Å, 3 La at 2.92–3.03 Å
S ×3; neighbours 1 Si at 2.13 Å, 3 La at 2.92–3.05 Å
Volume 523.3 Å³ per formula unit, formation energy -4331 kJ/mol

---

Ca2SnGe2
Space group P4/mbm (No. 127), 10 atoms in the conventional cell
Cell: a = 7.393 Å, c = 4.431 Å
Ca ×4; neighbours 6 Ge at 3.07–3.15 Å, 4 Sn at 3.51 Å, 5 Ca at 3.70–3.85 Å
Sn ×2; neighbours 4 Ge at 2.95 Å, 8 Ca at 3.51 Å
Ge ×4; neighbours 1 Ge at 2.51 Å, 2 Sn at 2.95 Å, 6 Ca at 3.07–3.15 Å
Volume 121.1 Å³ per formula unit, formation energy -272 kJ/mol

---

LiRh2Pb
Space group Fm-3m (No. 225), 16 atoms in the conventional cell
Cell: a = 6.205 Å
Li ×4; neighbours 8 Rh at 2.69 Å, 6 Pb at 3.10 Å
Rh ×8; neighbours 4 Pb at 2.69 Å, 4 Li at 2.69 Å, 6 Rh at 3.10 Å
Pb ×4; neighbours 8 Rh at 2.69 Å, 6 Li at 3.10 Å
Volume 59.7 Å³ per formula unit, formation energy -107 kJ/mol

---

TiAl3
Space group Pm-3m (No. 221), 4 atoms in the conventional cell
Cell: a = 3.963 Å
Ti ×1; neighbours 12 Al at 2.80 Å, 6 Ti at 3.96 Å
Al ×3; neighbours 4 Ti at 2.80 Å, 8 Al at 2.80 Å
Volume 62.2 Å³ per formula unit, formation energy -144 kJ/mol